Relaxed crystal structures (computed, machine-learned potential, ±0.03 eV/atom)

### Li5Fe4P8O28
Space group P1 (No. 1), 90 atoms in the conventional cell
Cell: a = 9.561 Å, b = 9.580 Å, c = 10.917 Å, α = 89.93 °, β = 78.66 °, γ = 89.66 °
Li: neighbours 4 to 5 O at 1.78–2.33 Å
Fe: neighbours 5 to 6 O at 1.88–2.41 Å
P: neighbours 4 O at 1.46–1.61 Å
O: neighbours 1 to 2 P at 1.46–1.61 Å, 0 to 2 Li at 1.78–2.33 Å, 0 to 2 Fe at 1.88–2.41 Å
Volume 490.2 Å³ per formula unit, formation energy -2.378 eV/atom

---

### LiFe2P3O12
Space group R32 (No. 155), 108 atoms in the conventional cell
Cell: a = 8.395 Å, c = 20.289 Å
Li ×6 at 0.6667 0.3333 0.0845; neighbours 6 O at 2.13–2.18 Å
Fe ×6 at 0.6667 0.3333 0.9422; neighbours 6 O at 1.79–1.87 Å
Fe ×6 at 0.6667 0.3333 0.4438; neighbours 6 O at 1.94–2.01 Å
P ×9 at 0.0468 0.6667 0.1667; neighbours 4 O at 1.51–1.55 Å
P ×9 at 0.2949 0.0000 0.0000; neighbours 4 O at 1.50–1.56 Å
O ×18 at 0.5053 0.3679 0.1577; neighbours 1 P at 1.51 Å, 1 Fe at 2.01 Å, 1 Li at 2.13 Å
O ×18 at 0.4927 0.3495 0.7705; neighbours 1 P at 1.55 Å, 1 Fe at 1.79 Å
O ×18 at 0.8303 0.3240 0.0027; neighbours 1 P at 1.56 Å, 1 Fe at 1.87 Å, 1 Li at 2.18 Å
O ×18 at 0.4606 0.1410 0.2710; neighbours 1 P at 1.50 Å, 1 Fe at 1.94 Å
Volume 206.4 Å³ per formula unit, formation energy -2.041 eV/atom
Same arrangement of atoms: LiFe2S3O12

---

### LiFePO4
Space group P2_1/c (No. 14), 84 atoms in the conventional cell
Cell: a = 8.748 Å, b = 7.772 Å, c = 16.957 Å, β = 119.74 °
Li ×4 at 0.9763 0.2031 0.7480; neighbours 3 O at 1.84 Å
Li ×4 at 0.7092 0.5709 0.4447; neighbours 5 O at 2.04–2.18 Å
Li ×4 at 0.3994 0.0190 0.6098; neighbours 4 O at 1.97–2.08 Å
Fe ×4 at 0.3479 0.2739 0.2683; neighbours 4 O at 1.98–2.02 Å
Fe ×4 at 0.6596 0.2351 0.0560; neighbours 4 O at 1.95–2.05 Å
Fe ×4 at 0.0807 0.7362 0.0979; neighbours 4 O at 1.95–2.04 Å
P ×4 at 0.3904 0.6523 0.2845; neighbours 4 O at 1.53–1.55 Å
P ×4 at 0.7067 0.8593 0.5755; neighbours 4 O at 1.53–1.55 Å
P ×4 at 0.0377 0.1483 0.0961; neighbours 4 O at 1.53–1.54 Å
O ×4 at 0.4551 0.2230 0.6881; neighbours 1 P at 1.54 Å, 1 Li at 1.97 Å, 1 Fe at 2.00 Å
O ×4 at 0.0857 0.2583 0.1807; neighbours 1 P at 1.54 Å, 1 Li at 1.84 Å, 1 Fe at 2.02 Å
O ×4 at 0.1601 0.8967 0.9534; neighbours 1 P at 1.54 Å, 1 Fe at 1.95 Å, 1 Li at 2.04 Å
O ×4 at 0.5354 0.5142 0.6609; neighbours 1 P at 1.54 Å, 1 Fe at 2.00 Å, 1 Li at 2.10 Å
O ×4 at 0.8491 0.0142 0.8754; neighbours 1 P at 1.53 Å, 1 Fe at 2.02 Å, 1 Li at 2.18 Å
O ×4 at 0.5992 0.7238 0.5016; neighbours 1 P at 1.55 Å, 1 Fe at 1.97 Å, 1 Li at 2.05 Å
O ×4 at 0.3800 0.3885 0.8655; neighbours 1 P at 1.54 Å, 1 Fe at 1.98 Å, 1 Li at 2.03 Å
O ×4 at 0.8952 0.7944 0.6361; neighbours 1 P at 1.53 Å, 1 Li at 1.85 Å, 1 Fe at 2.04 Å
O ×4 at 0.7058 0.4747 0.0264; neighbours 1 P at 1.53 Å, 1 Fe at 2.02 Å, 1 Li at 2.05 Å
O ×4 at 0.3010 0.6149 0.1813; neighbours 1 P at 1.55 Å, 1 Fe at 1.97 Å, 1 Li at 2.08 Å
O ×4 at 0.9169 0.7484 0.4678; neighbours 1 P at 1.54 Å, 1 Fe at 1.95 Å, 1 Li at 2.16 Å
O ×4 at 0.2565 0.7303 0.3075; neighbours 1 P at 1.53 Å, 1 Li at 1.84 Å, 1 Fe at 2.05 Å
Volume 83.4 Å³ per formula unit, formation energy -2.315 eV/atom

---

### LiFeP3O9
Space group Pnma (No. 62), 56 atoms in the conventional cell
Cell: a = 8.984 Å, b = 7.214 Å, c = 12.136 Å
Li ×4 at 0.4466 0.2500 0.9880; neighbours 3 O at 1.89–1.96 Å
Fe ×4 at 0.0288 0.2500 0.7196; neighbours 6 O at 2.05–2.21 Å
P ×8 at 0.2471 0.0459 0.3510; neighbours 4 O at 1.47–1.60 Å
P ×4 at 0.8072 0.2500 0.9572; neighbours 4 O at 1.46–1.60 Å
O ×8 at 0.1526 0.0240 0.7645; neighbours 1 P at 1.47 Å, 1 Fe at 2.05 Å
O ×8 at 0.3891 0.0620 0.8798; neighbours 1 P at 1.49 Å, 1 Li at 1.96 Å, 1 Fe at 2.21 Å
O ×8 at 0.8405 0.0798 0.0385; neighbours 2 P at 1.60 Å
O ×4 at 0.1924 0.2500 0.3196; neighbours 2 P at 1.60 Å
O ×4 at 0.4154 0.2500 0.6326; neighbours 1 P at 1.46 Å, 1 Fe at 2.06 Å
O ×4 at 0.6439 0.2500 0.9343; neighbours 1 P at 1.49 Å, 1 Li at 1.89 Å, 1 Fe at 2.13 Å
Volume 196.6 Å³ per formula unit, formation energy -2.346 eV/atom

---

### LiFe4P3O12
Space group P2_1/c (No. 14), 80 atoms in the conventional cell
Cell: a = 6.379 Å, b = 15.564 Å, c = 9.800 Å, β = 91.39 °
Li ×4 at 0.8950 0.3065 0.7336; neighbours 4 O at 1.95–2.32 Å
Fe ×4 at 0.2543 0.3752 0.5462; neighbours 6 O at 1.94–2.54 Å
Fe ×4 at 0.7550 0.8754 0.5739; neighbours 5 O at 2.00–2.12 Å
Fe ×4 at 0.4916 0.0469 0.7390; neighbours 6 O at 1.97–2.29 Å
Fe ×4 at 0.9866 0.0664 0.7466; neighbours 5 O at 1.97–2.13 Å
P ×4 at 0.7549 0.4381 0.5316; neighbours 4 O at 1.50–1.57 Å
P ×4 at 0.2492 0.9431 0.5532; neighbours 4 O at 1.52–1.57 Å
P ×4 at 0.2542 0.2244 0.6970; neighbours 4 O at 1.51–1.55 Å
O ×4 at 0.2698 0.2326 0.5403; neighbours 1 P at 1.55 Å, 2 Fe at 2.02–2.22 Å
O ×4 at 0.9418 0.3805 0.5655; neighbours 1 P at 1.52 Å, 1 Fe at 2.01 Å, 1 Li at 2.04 Å
O ×4 at 0.5556 0.3925 0.5638; neighbours 1 P at 1.50 Å, 1 Fe at 1.94 Å
O ×4 at 0.0794 0.8868 0.6136; neighbours 1 P at 1.52 Å, 1 Li at 1.95 Å, 1 Fe at 2.10 Å
O ×4 at 0.4647 0.9257 0.6203; neighbours 1 P at 1.53 Å, 2 Fe at 2.07–2.22 Å
O ×4 at 0.2065 0.0390 0.5923; neighbours 1 P at 1.57 Å, 3 Fe at 2.12–2.29 Å
O ×4 at 0.7449 0.0628 0.6031; neighbours 1 P at 1.54 Å, 2 Fe at 2.06–2.13 Å
O ×4 at 0.7706 0.5230 0.6186; neighbours 1 P at 1.57 Å, 3 Fe at 2.12–2.27 Å
O ×4 at 0.2444 0.5317 0.6203; neighbours 1 P at 1.56 Å, 3 Fe at 2.06–2.54 Å
O ×4 at 0.5722 0.6701 0.7398; neighbours 1 P at 1.51 Å, 1 Fe at 1.97 Å
O ×4 at 0.9651 0.6912 0.7646; neighbours 1 P at 1.55 Å, 1 Fe at 1.97 Å, 1 Li at 2.00 Å
O ×4 at 0.2576 0.3190 0.7426; neighbours 1 P at 1.54 Å, 2 Fe at 2.00–2.11 Å, 1 Li at 2.32 Å
Volume 243.2 Å³ per formula unit, formation energy -2.190 eV/atom

---

### Li3Fe2P2O10
Space group C2/m (No. 12), 68 atoms in the conventional cell
Cell: a = 8.918 Å, b = 9.068 Å, c = 8.486 Å, β = 90.96 °
Li ×2 at 0.0000 0.0000 0.0000; neighbours 6 O at 2.04–2.23 Å
Li ×4 at 0.7500 0.2500 0.0000; neighbours 4 O at 2.00–2.04 Å
Li ×4 at 0.7500 0.2500 0.5000; neighbours 6 O at 1.95–2.34 Å
Li ×2 at 0.5000 0.0000 0.5000; neighbours 6 O at 2.05–2.15 Å
Fe ×4 at 0.2557 0.0000 0.7755; neighbours 5 O at 1.78–2.07 Å
Fe ×4 at 0.2362 0.0000 0.3272; neighbours 6 O at 1.67–2.04 Å
P ×8 at 0.4982 0.7511 0.7508; neighbours 4 O at 1.53 Å
O ×8 at 0.3956 0.8436 0.8547; neighbours 1 P at 1.53 Å, 1 Li at 2.00 Å, 1 Fe at 2.00 Å
O ×8 at 0.5972 0.6488 0.8539; neighbours 1 P at 1.54 Å, 2 Li at 2.04 Å, 1 Fe at 2.07 Å
O ×4 at 0.2194 0.0000 0.1309; neighbours 1 Fe at 1.67 Å, 1 Li at 2.23 Å
O ×8 at 0.4026 0.8490 0.3506; neighbours 1 P at 1.53 Å, 1 Fe at 2.03 Å, 2 Li at 2.05–2.08 Å
O ×8 at 0.5980 0.6597 0.3639; neighbours 1 P at 1.53 Å, 1 Fe at 1.93 Å, 1 Li at 1.95 Å
O ×4 at 0.2683 0.0000 0.5663; neighbours 2 Fe at 1.78–2.04 Å, 3 Li at 2.15–2.34 Å
Volume 171.5 Å³ per formula unit, formation energy -2.226 eV/atom

### LiFeP2O7
Space group P1 (No. 1), 88 atoms in the conventional cell
Cell: a = 9.501 Å, b = 9.604 Å, c = 10.883 Å, α = 89.83 °, β = 79.06 °, γ = 89.97 °
Li: neighbours 3 to 5 O at 1.78–2.28 Å
Fe: neighbours 5 to 6 O at 1.83–2.30 Å
P: neighbours 4 O at 1.45–1.62 Å
O: neighbours 1 to 2 P at 1.45–1.62 Å, 0 to 2 Li at 1.78–2.28 Å, 0 to 2 Fe at 1.83–2.30 Å
Volume 121.9 Å³ per formula unit, formation energy -2.339 eV/atom

### LiFeP2O7
Space group P-1 (No. 2), 22 atoms in the conventional cell
Cell: a = 5.861 Å, b = 7.065 Å, c = 7.106 Å, α = 97.84 °, β = 99.96 °, γ = 114.13 °
Li ×2 at 0.0974 0.1676 0.6549; neighbours 4 O at 1.85–2.02 Å
Fe ×2 at 0.5833 0.9062 0.8141; neighbours 5 O at 1.89–2.10 Å
P ×2 at 0.9914 0.7618 0.7906; neighbours 4 O at 1.48–1.57 Å
P ×2 at 0.6594 0.3033 0.6471; neighbours 4 O at 1.47–1.61 Å
O ×2 at 0.1870 0.2078 0.0874; neighbours 1 P at 1.53 Å, 1 Fe at 1.91 Å
O ×2 at 0.2752 0.8638 0.9195; neighbours 1 P at 1.56 Å, 2 Fe at 2.00–2.10 Å
O ×2 at 0.9236 0.5177 0.7419; neighbours 2 P at 1.57–1.61 Å
O ×2 at 0.4539 0.3014 0.7416; neighbours 1 P at 1.47 Å, 1 Li at 1.85 Å
O ×2 at 0.9796 0.8511 0.6147; neighbours 1 P at 1.48 Å, 2 Li at 1.86–2.01 Å
O ×2 at 0.7512 0.1347 0.6934; neighbours 1 P at 1.55 Å, 1 Fe at 1.92 Å, 1 Li at 2.02 Å
O ×2 at 0.3900 0.7053 0.5729; neighbours 1 P at 1.53 Å, 1 Fe at 1.89 Å
Volume 128.7 Å³ per formula unit, formation energy -2.349 eV/atom

### LiFeP2O7
Space group P1 (No. 1), 88 atoms in the conventional cell
Cell: a = 9.509 Å, b = 9.571 Å, c = 10.849 Å, α = 89.51 °, β = 79.16 °, γ = 89.87 °
Li: neighbours 3 to 5 O at 1.79–2.38 Å
Fe: neighbours 5 to 6 O at 1.83–2.21 Å
P: neighbours 4 O at 1.45–1.61 Å
O: neighbours 1 to 2 P at 1.45–1.61 Å, 0 to 2 Li at 1.79–2.38 Å, 0 to 2 Fe at 1.83–2.21 Å
Volume 121.2 Å³ per formula unit, formation energy -2.333 eV/atom

### LiFePO5
Space group P-1 (No. 2), 16 atoms in the conventional cell
Cell: a = 5.074 Å, b = 5.312 Å, c = 6.699 Å, α = 104.60 °, β = 106.23 °, γ = 102.49 °
Li ×2 at 0.2855 0.1551 0.2709; neighbours 4 O at 1.97–2.12 Å
Fe ×1 at 0.0000 0.5000 0.5000; neighbours 6 O at 1.79–2.03 Å
Fe ×1 at 0.0000 0.5000 0.0000; neighbours 6 O at 1.79–2.07 Å
P ×2 at 0.3225 0.1533 0.7586; neighbours 4 O at 1.53 Å
O ×2 at 0.1058 0.4517 0.2624; neighbours 2 Fe at 1.79 Å, 1 Li at 1.99 Å
O ×2 at 0.7229 0.6900 0.4072; neighbours 1 P at 1.54 Å, 1 Fe at 1.96 Å, 1 Li at 2.12 Å
O ×2 at 0.6220 0.2851 0.9408; neighbours 1 P at 1.54 Å, 1 Fe at 1.88 Å
O ×2 at 0.0915 0.1489 0.8649; neighbours 1 P at 1.53 Å, 1 Li at 2.01 Å, 1 Fe at 2.07 Å
O ×2 at 0.6828 0.1362 0.3596; neighbours 1 P at 1.53 Å, 1 Li at 1.97 Å, 1 Fe at 2.03 Å
Volume 79.8 Å³ per formula unit, formation energy -2.078 eV/atom